Polymorphs of CaCoNdO4 (computed, machine-learned potential, ±5 kJ/mol)

1) Cmcm, 81.2 Å³ per formula unit, energy above the lowest 4.6 kJ/mol; a = 5.240 Å, b = 11.779 Å, c = 5.260 Å
   Ca (0.500, 0.892, 0.250): 9 O at 2.28–2.64 Å
   Nd (0.000, 0.886, 0.750): 9 O at 2.30–2.66 Å
   Co (0.000, 0.750, 0.250): 6 O at 1.86–1.99 Å
   O (0.750, 0.750, 0.500): 2 Co at 1.86 Å, 2 Nd at 2.46 Å, 2 Ca at 2.50 Å
   O (0.500, 0.582, 0.750): 1 Co at 1.99 Å, 3 Nd at 2.30–2.66 Å, 2 Ca at 2.64 Å
   O (0.000, 0.586, 0.250): 1 Co at 1.93 Å, 3 Ca at 2.28–2.64 Å, 2 Nd at 2.64 Å

2) I4mm, 81.2 Å³ per formula unit, energy above the lowest 0.0 kJ/mol; a = 3.709 Å, c = 11.814 Å
   Ca (0.500, 0.500, 0.140): 9 O at 2.31–2.64 Å
   Nd (0.000, 0.000, 0.360): 9 O at 2.27–2.64 Å
   Co (0.000, 0.000, 0.007): 6 O at 1.86–2.03 Å
   O (0.500, 0.500, 0.335): 1 Co at 2.03 Å, 1 Ca at 2.31 Å, 4 Nd at 2.64 Å
   O (0.000, 0.000, 0.168): 1 Co at 1.91 Å, 1 Nd at 2.27 Å, 4 Ca at 2.64 Å
   O (0.000, 0.500, 0.495): 2 Co at 1.86 Å, 2 Nd at 2.45 Å, 2 Ca at 2.52 Å


Lowest-energy products of mixtures of solids, 0 K

NdCl3 + Cr: no products of lower energy found
CeSe2 + 4 Li = Ce + 2 Li2Se   -2.83 ± 0.3 eV


NdCl3 + YbCl3: no products of lower energy found
Tb2Se3 + Sc2Se3: no products of lower energy found
NdF3 + ZrF4: no products of lower energy found
PbI2 + Pt: no products of lower energy found
Al2Te3 + 6 Cs ⟶ 2 Al + 3 Cs2Te   −189 ± 10 kcal/mol
PtI4 + DyI3: no products of lower energy found
WCl4 + SnCl4: no products of lower energy found
3 GeTe + 2 Dy ⟶ 3 Ge + Dy2Te3   −181 ± 7 kcal/mol
TcO2 + TiO2: no products of lower energy found
HoBr3 + Th: no products of lower energy found


3 NdCl3 + 2 Y = 3 NdCl2 + Y2Cl3
Formation energies (kcal/mol): NdCl3 -248.0; Y 0.0; NdCl2 -169.2; Y2Cl3 -250.2.
ΔE = 3×(-169.2) + 1×(-250.2) − 3×(-248.0) − 2×(0.0) ≈ -14 ± 6 kcal/mol

DyI3 + BaI2: no products of lower energy found

YCl3 + 3 Li = Y + 3 LiCl
Formation energies (kcal/mol): YCl3 -243; Li 0; Y 0; LiCl -98.
ΔE = 1×(0) + 3×(-98) − 1×(-243) − 3×(0) = -51 ± 3 kcal/mol

GeCl4 + SnCl2: no products of lower energy found

Pr2Te3 + Tb = 2 PrTe + TbTe
Formation energies (kcal/mol): Pr2Te3 -198; Tb 0; PrTe -78; TbTe -72.
ΔE = 2×(-78) + 1×(-72) − 1×(-198) − 1×(0) = -30 ± 5 kcal/mol

LaCl3 + MnCl2: no products of lower energy found

ZnO + OsO2: no products of lower energy found

2 Ag2Se + 4 In2Se3 = AgIn5Se8 + 3 AgInSe2
Formation energies (kcal/mol): Ag2Se -9.90; In2Se3 -76.00; AgIn5Se8 -202.17; AgInSe2 -47.68.
ΔE = 1×(-202.17) + 3×(-47.68) − 2×(-9.90) − 4×(-76.00) ≈ -21 ± 18 kcal/mol

HoBr3 + TbBr3: no products of lower energy found

CsF + Mo: no products of lower energy found


NdCl3 + FeCl2: no products of lower energy found
9 HgTe + 6 Tl → 3 Hg + Tl2Te + 2 Hg3Tl2Te4   -103 ± 90 kJ/mol
2 In2S3 + 3 Sn → 2 SnS + In4SnS4   -34 ± 40 kJ/mol


Bond lengths by coordination number

| bond | neighbours | average length, median (Å) | average length, middle 80% (Å) | crystals | example |
| --- | --- | --- | --- | --- | --- |
| Nd–Cl | 6 | 2.68 | 2.67–2.71 | 24 | Rb3NdCl6 |
| Nd–Cl | 7 | 2.78 | 2.78–2.95 | 4 | NdIn2Cl5 |
| Nd–Cl | 9 | 2.90 | 2.88–2.91 | 4 | Nd14Cl33 |


Lowest-energy products of mixtures of solids, 0 K

NdCl3 + In: no products of lower energy found

Ce2Se3 + Gd = 2 CeSe + GdSe
Formation energies (eV): Ce2Se3 -11.25; Gd 0.00; CeSe -4.34; GdSe -4.11.
ΔE = 2×(-4.34) + 1×(-4.11) − 1×(-11.25) − 1×(0.00) = -1.54 ± 0.2 eV

3 PaCl5 + 5 Lu = 3 Pa + 5 LuCl3
Formation energies (eV): PaCl5 -12.315; Lu 0.000; Pa 0.000; LuCl3 -9.879.
ΔE = 3×(0.000) + 5×(-9.879) − 3×(-12.315) − 5×(0.000) ≈ -12.45 ± 0.5 eV

Na2O + Tb2O3 = 2 NaTbO2
Formation energies (eV): Na2O -4.29; Tb2O3 -19.27; NaTbO2 -12.26.
ΔE = 2×(-12.26) − 1×(-4.29) − 1×(-19.27) = -0.96 ± 0.13 eV

3 CoI2 + 2 Al = 3 Co + 2 AlI3
Formation energies (eV): CoI2 -0.904; Al 0.000; Co 0.000; AlI3 -3.139.
ΔE = 3×(0.000) + 2×(-3.139) − 3×(-0.904) − 2×(0.000) ≈ -3.57 ± 0.2 eV

As2Te3 + Bi2Te3: no products of lower energy found

BaO + Tc: no products of lower energy found

NiTe + MoTe2: no products of lower energy found

CaCl2 + TlCl = TlCaCl3
Formation energies (eV): CaCl2 -8.30; TlCl -2.10; TlCaCl3 -10.53.
ΔE = 1×(-10.53) − 1×(-8.30) − 1×(-2.10) = -0.13 ± 0.04 eV

PBr3 + EuBr2: no products of lower energy found


Crystal structures (±5 kJ/mol per atom)

NdCl2
Space group P4_2/mnm (No. 136), 6 atoms in the conventional cell
Cell: a = 6.695 Å, c = 4.556 Å
Nd ×2 at 0.5000 0.5000 0.0000
Cl ×4 at 0.8066 0.8066 0.0000
Volume 102.1 Å³ per formula unit, formation energy -679 kJ/mol

K3Ti8O17
Space group Cm (No. 8), 56 atoms in the conventional cell
Cell: a = 15.628 Å, b = 3.796 Å, c = 12.021 Å, β = 94.95 °
K ×2 at 0.9410 0.5000 0.1651
K ×2 at 0.5584 0.0000 0.8219
K ×2 at 0.9907 0.5000 0.4585
Ti ×2 at 0.6513 0.5000 0.3247
Ti ×2 at 0.8483 0.0000 0.6735
Ti ×2 at 0.7438 0.5000 0.8311
Ti ×2 at 0.7568 0.0000 0.1697
Ti ×2 at 0.6128 0.5000 0.0758
Ti ×2 at 0.8912 0.0000 0.9271
Ti ×2 at 0.6968 0.5000 0.5784
Ti ×2 at 0.8010 0.0000 0.4229
O ×2 at 0.6733 0.5000 0.9335
O ×2 at 0.8256 0.0000 0.0640
O ×2 at 0.7734 0.5000 0.4335
O ×2 at 0.7275 0.0000 0.5675
O ×2 at 0.8633 0.5000 0.9142
O ×2 at 0.6379 0.0000 0.0909
O ×2 at 0.8149 0.5000 0.6744
O ×2 at 0.6851 0.0000 0.3257
O ×2 at 0.6073 0.5000 0.4657
O ×2 at 0.8928 0.0000 0.5338
O ×2 at 0.9956 0.0000 0.9981
O ×2 at 0.6502 0.5000 0.7079
O ×2 at 0.8504 0.0000 0.2934
O ×2 at 0.7295 0.5000 0.1894
O ×2 at 0.7726 0.0000 0.8130
O ×2 at 0.5586 0.5000 0.2324
O ×2 at 0.9367 0.0000 0.7750
Volume 355.2 Å³ per formula unit, formation energy -8461 kJ/mol

CH4N2O
Space group P-42_1m (No. 113), 16 atoms in the conventional cell
Cell: a = 5.532 Å, c = 4.654 Å
H ×4 at 0.3555 0.1445 0.4571
H ×4 at 0.7591 0.7409 0.7804
C ×2 at 0.0000 0.5000 0.1761
N ×4 at 0.8536 0.3536 0.3259
O ×2 at 0.5000 0.0000 0.0946
Volume 71.2 Å³ per formula unit, formation energy -400 kJ/mol

KH6B6O6
Space group P2_1/c (No. 14), 76 atoms in the conventional cell
Cell: a = 7.489 Å, b = 9.462 Å, c = 13.476 Å, β = 120.76 °
K ×4 at 0.8292 0.0153 0.5986
B ×4 at 0.2800 0.8531 0.8661
B ×4 at 0.5018 0.9271 0.9560
B ×4 at 0.4588 0.7156 0.1253
B ×4 at 0.4306 0.9122 0.0715
B ×4 at 0.2862 0.1760 0.9752
B ×4 at 0.3256 0.1177 0.8045
H ×4 at 0.6535 0.4075 0.8065
H ×4 at 0.2251 0.5274 0.6999
H ×4 at 0.9433 0.7081 0.7036
H ×4 at 0.8428 0.5362 0.3154
H ×4 at 0.7473 0.1085 0.9589
H ×4 at 0.2384 0.2082 0.5852
O ×4 at 0.8856 0.2930 0.6970
O ×4 at 0.2460 0.0926 0.6963
O ×4 at 0.5102 0.6371 0.0665
O ×4 at 0.6245 0.3067 0.8071
O ×4 at 0.1809 0.2651 0.0042
O ×4 at 0.1824 0.1510 0.8515
Volume 205.1 Å³ per formula unit, formation energy -2104 kJ/mol

Tb7RhI12
Space group R-3 (No. 148), 60 atoms in the conventional cell
Cell: a = 15.387 Å, c = 10.498 Å
Tb ×3 at 0.0000 0.0000 0.5000
Tb ×18 at 0.1607 0.0450 0.1470
Rh ×3 at 0.6667 0.3333 0.3333
I ×18 at 0.0525 0.8663 0.3405
I ×18 at 0.2536 0.3505 0.6712
Volume 717.5 Å³ per formula unit, formation energy -2749 kJ/mol

Pb3Mo2N4
Space group P-1 (No. 2), 36 atoms in the conventional cell
Cell: a = 5.963 Å, b = 10.677 Å, c = 10.701 Å, α = 106.92 °, β = 92.05 °, γ = 93.86 °
Mo ×2 at 0.7294 0.2676 0.5456
Mo ×2 at 0.6502 0.2325 0.0237
Mo ×2 at 0.6015 0.2540 0.2846
Mo ×2 at 0.8365 0.2240 0.7884
Pb ×2 at 0.6578 0.6108 0.1282
Pb ×2 at 0.8375 0.5695 0.7808
Pb ×2 at 0.7485 0.9292 0.3708
Pb ×2 at 0.8343 0.8964 0.7195
Pb ×2 at 0.7393 0.5701 0.4628
Pb ×2 at 0.8034 0.9032 0.0472
N ×2 at 0.8498 0.3438 0.4154
N ×2 at 0.6549 0.3484 0.7262
N ×2 at 0.7061 0.1289 0.1450
N ×2 at 0.6298 0.1114 0.8276
N ×2 at 0.4870 0.1750 0.4368
N ×2 at 0.9196 0.1556 0.5914
N ×2 at 0.5152 0.3572 0.1715
N ×2 at 0.9044 0.3180 0.9729
Volume 162.3 Å³ per formula unit, formation energy 287 kJ/mol